Crystal structures (computed, from a machine-learned potential, ±0.7 kcal/mol per atom)

RbK2ScV2O8
Space group P-3m1 (No. 164), 14 atoms in the conventional cell
Cell: a = 5.754 Å, c = 7.490 Å
K ×2 at 0.3333 0.6667 0.6858; neighbours 10 O at 2.60–3.09 Å
Rb ×1 at 0.0000 0.0000 0.0000; neighbours 12 O at 3.03–3.33 Å
Sc ×1 at 0.0000 0.0000 0.5000; neighbours 6 O at 2.10 Å
V ×2 at 0.3333 0.6667 0.2538; neighbours 4 O at 1.65–1.74 Å
O ×2 at 0.3333 0.6667 0.0335; neighbours 1 V at 1.65 Å, 1 K at 2.60 Å, 3 Rb at 3.33 Å
O ×6 at 0.1702 0.8298 0.3348; neighbours 1 V at 1.74 Å, 1 Sc at 2.10 Å, 3 K at 2.88–3.09 Å, 1 Rb at 3.03 Å
Volume 214.8 Å³ per formula unit, formation energy -886 kcal/mol

---

RbK2TbV2O8
Space group P-3m1 (No. 164), 14 atoms in the conventional cell
Cell: a = 5.938 Å, c = 7.602 Å
K ×2 at 0.6667 0.3333 0.3156; neighbours 10 O at 2.58–3.20 Å
Rb ×1 at 0.0000 0.0000 0.0000; neighbours 12 O at 3.04–3.43 Å
Tb ×1 at 0.0000 0.0000 0.5000; neighbours 6 O at 2.26 Å
V ×2 at 0.6667 0.3333 0.7591; neighbours 4 O at 1.65–1.74 Å
O ×6 at 0.8246 0.1754 0.6782; neighbours 1 V at 1.74 Å, 1 Tb at 2.26 Å, 3 K at 2.97–3.20 Å, 1 Rb at 3.04 Å
O ×2 at 0.3333 0.6667 0.0241; neighbours 1 V at 1.65 Å, 1 K at 2.58 Å, 3 Rb at 3.43 Å
Volume 232.2 Å³ per formula unit, formation energy -881 kcal/mol